Ternary nitrides from Si3N4 and nitrides of the alkaline earth metals (calculated, ±40 kJ/mol)

element,reaction,reaction energy per formula unit formed (kJ/mol),change in volume (%)
Mg,2 Mg3N2 + 5 Si3N4 ⟶ 3 Mg2Si5N8,-37,1.2
Ca,2 Ca3N2 + 5 Si3N4 ⟶ 3 Ca2Si5N8,-287,-5.7
Sr,2 Sr3N2 + 5 Si3N4 ⟶ 3 Sr2Si5N8,-353,-8.3


Relaxed crystal structures (±5 kJ/mol per atom)

Na3YN6
Space group Fddd (No. 70), 80 atoms in the conventional cell, origin choice 2
Cell: a = 7.024 Å, b = 9.832 Å, c = 21.674 Å
Na ×8 at 0.8750 0.8750 0.3750; neighbours 6 N at 2.53–2.56 Å
Na ×16 at 0.3750 0.8750 0.2106; neighbours 6 N at 2.39–2.56 Å
Y ×8 at 0.3750 0.3750 0.8750; neighbours 6 N at 2.29–2.35 Å
N ×16 at 0.3750 0.6143 0.8750; neighbours 1 Y at 2.35 Å, 3 Na at 2.56 Å
N ×32 at 0.1017 0.8833 0.9509; neighbours 1 Y at 2.29 Å, 3 Na at 2.39–2.53 Å
Volume 187.1 Å³ per formula unit, formation energy 1586 kJ/mol

NaZnN
Space group P6_3mc (No. 186), 6 atoms in the conventional cell
Cell: a = 3.424 Å, c = 8.480 Å
Na ×2 at 0.3333 0.6667 0.2588; neighbours 4 N at 2.51–2.63 Å
Zn ×2 at 0.0000 0.0000 0.0308; neighbours 3 N at 1.99 Å
N ×2 at 0.6667 0.3333 0.0550; neighbours 3 Zn at 1.99 Å, 4 Na at 2.51–2.63 Å
Volume 43.0 Å³ per formula unit, formation energy -13 kJ/mol

NbN
Space group Pm-3m (No. 221), 2 atoms in the conventional cell
Cell: a = 2.718 Å
Nb ×1 at 0.0000 0.0000 0.0000; neighbours 8 N at 2.35 Å, 6 Nb at 2.72 Å
N ×1 at 0.5000 0.5000 0.5000; neighbours 8 Nb at 2.35 Å
Volume 20.1 Å³ per formula unit, formation energy -113 kJ/mol

NbN
Space group P6_3/mmc (No. 194), 8 atoms in the conventional cell
Cell: a = 3.012 Å, c = 10.896 Å
Nb ×4 at 0.6667 0.3333 0.8794; neighbours 6 N at 2.18–2.24 Å, 1 Nb at 2.82 Å
N ×2 at 0.0000 0.0000 0.0000; neighbours 6 Nb at 2.18 Å
N ×2 at 0.6667 0.3333 0.2500; neighbours 6 Nb at 2.24 Å
Volume 21.4 Å³ per formula unit, formation energy -202 kJ/mol

NbN
Space group P6_3mc (No. 186), 4 atoms in the conventional cell
Cell: a = 3.139 Å, c = 6.051 Å
Nb ×2 at 0.6667 0.3333 0.9847; neighbours 4 N at 1.97–2.10 Å
N ×2 at 0.6667 0.3333 0.6594; neighbours 4 Nb at 1.97–2.10 Å
Volume 25.8 Å³ per formula unit, formation energy -132 kJ/mol

Nb20N17
Space group P-1 (No. 2), 37 atoms in the conventional cell
Cell: a = 6.176 Å, b = 8.170 Å, c = 9.723 Å, α = 69.38 °, β = 71.61 °, γ = 67.83 °
Nb ×1 at 0.0000 0.5000 0.0000; neighbours 4 N at 2.17 Å
Nb ×2 at 0.3944 0.8935 0.8044; neighbours 5 N at 2.17–2.27 Å
Nb ×2 at 0.2841 0.3101 0.5948; neighbours 5 N at 2.18–2.30 Å
Nb ×2 at 0.8118 0.3105 0.5925; neighbours 5 N at 2.17–2.29 Å
Nb ×2 at 0.1438 0.4066 0.3105; neighbours 5 N at 2.13–2.25 Å
Nb ×2 at 0.0895 0.1051 0.1952; neighbours 5 N at 2.15–2.27 Å
Nb ×2 at 0.5340 0.7964 0.1014; neighbours 6 N at 2.14–2.23 Å
Nb ×1 at 0.5000 0.5000 0.0000; neighbours 4 N at 2.19 Å
Nb ×2 at 0.9358 0.2024 0.9075; neighbours 5 N at 2.18–2.23 Å
Nb ×2 at 0.3454 0.6053 0.7098; neighbours 5 N at 2.14–2.28 Å
Nb ×2 at 0.2339 0.0018 0.4970; neighbours 6 N at 2.16–2.24 Å, 1 Nb at 2.88 Å
N ×2 at 0.6006 0.1024 0.6996; neighbours 6 Nb at 2.16–2.30 Å
N ×1 at 0.5000 0.5000 0.5000; neighbours 6 Nb at 2.19–2.28 Å
N ×2 at 0.9011 0.8981 0.2971; neighbours 6 Nb at 2.18–2.23 Å
N ×2 at 0.3480 0.5952 0.2040; neighbours 6 Nb at 2.13–2.19 Å
N ×2 at 0.2945 0.3025 0.1041; neighbours 6 Nb at 2.18–2.25 Å
N ×2 at 0.7491 0.9893 0.0053; neighbours 6 Nb at 2.15–2.22 Å
N ×2 at 0.1519 0.3975 0.8013; neighbours 6 Nb at 2.17–2.23 Å
N ×2 at 0.0528 0.7917 0.6064; neighbours 6 Nb at 2.14–2.18 Å
N ×2 at 0.5474 0.8062 0.5975; neighbours 6 Nb at 2.18–2.24 Å
Volume 415.7 Å³ per formula unit, formation energy -3828 kJ/mol